Crystal structures (computed, ±5 kJ/mol per atom)

### Ru2ZnGe
Space group Fm-3m (No. 225), 16 atoms in the conventional cell
Cell: a = 5.971 Å
Zn ×4 at 0.5000 0.5000 0.5000; neighbours 8 Ru at 2.59 Å, 6 Ge at 2.99 Å
Ge ×4 at 0.5000 0.0000 0.5000; neighbours 8 Ru at 2.59 Å, 6 Zn at 2.99 Å
Ru ×8 at 0.2500 0.7500 0.7500; neighbours 4 Ge at 2.59 Å, 4 Zn at 2.59 Å, 6 Ru at 2.99 Å
Volume 53.2 Å³ per formula unit, formation energy -66 kJ/mol
Same arrangement of atoms: CaErRh2, ScPd2Cu, ZrCu2Hg, FeRhAl2

### ZrRuGe
Space group Ima2 (No. 46), 36 atoms in the conventional cell
Cell: a = 7.447 Å, b = 11.621 Å, c = 6.764 Å
Zr ×4 at 0.7500 0.7794 0.7706; neighbours 6 Ge at 2.73–3.44 Å, 6 Ru at 2.94–3.35 Å, 6 Zr at 3.37–3.74 Å
Zr ×4 at 0.2500 0.8034 0.7970; neighbours 5 Ge at 2.76–2.95 Å, 6 Ru at 2.86–2.96 Å, 6 Zr at 3.47–3.74 Å
Zr ×4 at 0.7500 0.5021 0.9145; neighbours 5 Ge at 2.74–2.79 Å, 6 Ru at 2.95–3.21 Å, 6 Zr at 3.37–3.72 Å
Ge ×8 at 0.0056 0.8325 0.4950; neighbours 3 Ru at 2.58–2.61 Å, 6 Zr at 2.73–2.76 Å
Ge ×4 at 0.7500 0.9732 0.0046; neighbours 6 Ru at 2.49–2.54 Å, 4 Zr at 2.75–3.44 Å
Ru ×8 at 0.4702 0.6232 0.6205; neighbours 4 Ge at 2.49–2.59 Å, 6 Zr at 2.86–3.35 Å, 3 Ru at 2.88–3.28 Å
Ru ×4 at 0.0000 0.5000 0.2524; neighbours 4 Ge at 2.54–2.61 Å, 2 Ru at 2.88 Å, 6 Zr at 2.95–3.17 Å
Volume 48.8 Å³ per formula unit, formation energy -253 kJ/mol

### ZrRu2Ge
Space group Fm-3m (No. 225), 16 atoms in the conventional cell
Cell: a = 6.215 Å
Zr ×4 at 0.5000 0.5000 0.5000; neighbours 8 Ru at 2.69 Å, 6 Ge at 3.11 Å
Ge ×4 at 0.0000 0.0000 0.0000; neighbours 8 Ru at 2.69 Å, 6 Zr at 3.11 Å
Ru ×8 at 0.7500 0.7500 0.7500; neighbours 4 Ge at 2.69 Å, 4 Zr at 2.69 Å, 6 Ru at 3.11 Å
Volume 60.0 Å³ per formula unit, formation energy -259 kJ/mol
Same arrangement of atoms: NbFe2Ga, NbMnTc2, TiCo2In, Pt2CuGa

### GeS
Space group Pnma (No. 62), 8 atoms in the conventional cell
Cell: a = 10.459 Å, b = 3.599 Å, c = 4.326 Å
Ge ×4 at 0.3772 0.2500 0.8739; neighbours 3 S at 2.43 Å
S ×4 at 0.1504 0.2500 0.0035; neighbours 3 Ge at 2.43 Å
Volume 40.7 Å³ per formula unit, formation energy -59 kJ/mol

### GeS2
Space group Fdd2 (No. 43), 72 atoms in the conventional cell
Cell: a = 11.717 Å, b = 22.397 Å, c = 6.860 Å
Ge ×8 at 0.7500 0.7500 0.4939; neighbours 4 S at 2.23 Å
Ge ×16 at 0.1251 0.6119 0.0101; neighbours 4 S at 2.21 Å
S ×16 at 0.7016 0.6751 0.2964; neighbours 2 Ge at 2.23 Å
S ×16 at 0.0903 0.7700 0.1570; neighbours 2 Ge at 2.21 Å
S ×16 at 0.1912 0.6216 0.3113; neighbours 2 Ge at 2.21 Å
Volume 75.0 Å³ per formula unit, formation energy -126 kJ/mol

### GeS2
Space group I4_1/acd (No. 142), 96 atoms in the conventional cell, origin choice 2
Cell: a = 10.917 Å, c = 18.920 Å
Ge ×32 at 0.6255 0.3460 0.0611; neighbours 4 S at 2.21 Å
S ×32 at 0.2615 0.7204 0.3743; neighbours 2 Ge at 2.21 Å
S ×16 at 0.7841 0.5000 0.2500; neighbours 2 Ge at 2.21 Å
S ×16 at 0.5000 0.2500 0.9871; neighbours 2 Ge at 2.22 Å
Volume 70.5 Å³ per formula unit, formation energy -128 kJ/mol
Same arrangement of atoms: BeCl2, BeI2

### GeS
Space group Cmc2_1 (No. 36), 8 atoms in the conventional cell
Cell: a = 3.600 Å, b = 10.673 Å, c = 4.306 Å
Ge ×4 at 0.0000 0.3744 0.3141; neighbours 3 S at 2.42 Å
S ×4 at 0.0000 0.1535 0.1859; neighbours 3 Ge at 2.42 Å
Volume 41.4 Å³ per formula unit, formation energy -57 kJ/mol

### GeS2
Space group P4_2/nmc (No. 137), 6 atoms in the conventional cell, origin choice 2
Cell: a = 3.462 Å, c = 10.924 Å
Ge ×2 at 0.2500 0.7500 0.7500; neighbours 4 S at 2.23 Å
S ×4 at 0.2500 0.2500 0.1214; neighbours 2 Ge at 2.23 Å
Volume 65.5 Å³ per formula unit, formation energy -122 kJ/mol